# Relaxed crystal structures (calculated, machine-learned potential, ±3 kJ/mol per atom)

Mg6CoNiO8
Space group P4/mmm (No. 123), 16 atoms in the conventional cell
Cell: a = 4.189 Å, c = 8.380 Å
Mg ×1; neighbours 6 O at 2.07–2.09 Å
Mg ×1; neighbours 6 O at 2.09 Å
Mg ×4; neighbours 6 O at 2.08–2.11 Å
Co ×1; neighbours 6 O at 2.09–2.12 Å
Ni ×1; neighbours 6 O at 2.09 Å
O ×2; neighbours 5 Mg at 2.07–2.09 Å, 1 Co at 2.12 Å
O ×2; neighbours 1 Ni at 2.09 Å, 5 Mg at 2.09 Å
O ×2; neighbours 2 Mg at 2.08 Å, 2 Co at 2.09 Å, 2 Ni at 2.09 Å
O ×2; neighbours 6 Mg at 2.09 Å
Volume 147.1 Å³ per formula unit, formation energy -4101 kJ/mol

---

MgCo3NiO8
Space group R3m (No. 160), 39 atoms in the conventional cell
Cell: a = 5.574 Å, c = 15.579 Å
Mg ×3; neighbours 4 O at 1.90–2.05 Å
Co ×9; neighbours 6 O at 1.83–1.92 Å
Ni ×3; neighbours 6 O at 1.86–1.89 Å
O ×9; neighbours 1 Ni at 1.86 Å, 2 Co at 1.88 Å
O ×3; neighbours 3 Co at 1.90 Å, 1 Mg at 1.90 Å
O ×3; neighbours 3 Co at 1.83 Å
O ×9; neighbours 1 Ni at 1.89 Å, 2 Co at 1.92 Å, 1 Mg at 2.05 Å
Volume 139.7 Å³ per formula unit, formation energy -1684 kJ/mol

---

MgCoNi4O8
Space group P-1 (No. 2), 14 atoms in the conventional cell
Cell: a = 5.712 Å, b = 5.758 Å, c = 5.781 Å, α = 89.68 °, β = 60.42 °, γ = 60.29 °
Mg ×1; neighbours 6 O at 2.06 Å
Co ×1; neighbours 6 O at 1.87–1.89 Å
Ni ×1; neighbours 6 O at 1.87 Å
Ni ×1; neighbours 6 O at 2.04 Å
Ni ×1; neighbours 6 O at 2.05 Å
Ni ×1; neighbours 6 O at 2.03–2.05 Å
O ×2; neighbours 1 Co at 1.87 Å, 3 Ni at 2.05 Å, 1 Mg at 2.06 Å
O ×2; neighbours 2 Ni at 1.88–2.03 Å, 1 Co at 1.89 Å, 1 Mg at 2.06 Å
O ×2; neighbours 4 Ni at 1.87–2.06 Å, 1 Mg at 2.06 Å
O ×2; neighbours 3 Ni at 1.88–2.05 Å, 1 Co at 1.89 Å
Volume 136.2 Å³ per formula unit, formation energy -1888 kJ/mol